# Crystal structures (computed, from a machine-learned potential, ±0.05 eV per atom)

### Eu2GeS4
Space group P2_1 (No. 4), 14 atoms in the conventional cell
Cell: a = 6.619 Å, b = 6.695 Å, c = 8.064 Å, β = 108.24 °
Eu ×2 at 0.7174 0.7405 0.0526
Eu ×2 at 0.7641 0.7337 0.5670
Ge ×2 at 0.2708 0.7677 0.1990
S ×2 at 0.0914 0.8068 0.9209
S ×2 at 0.0767 0.7941 0.3752
S ×2 at 0.4750 0.5012 0.2540
S ×2 at 0.4866 0.5065 0.7338
Volume 169.7 Å³ per formula unit, formation energy -11.58 eV per formula unit

### EuScGe
Space group I4/mmm (No. 139), 12 atoms in the conventional cell
Cell: a = 4.407 Å, c = 16.065 Å
Eu ×4 at 0.5000 0.5000 0.1750
Sc ×4 at 0.5000 0.0000 0.0000
Ge ×4 at 0.5000 0.5000 0.3826
Volume 78.0 Å³ per formula unit, formation energy -2.11 eV per formula unit
Same arrangement of atoms: YTiGe, SmTiGe, CeScGe, TbTiGe

### Eu2Ge2Se5
Space group P2_1/c (No. 14), 36 atoms in the conventional cell
Cell: a = 8.349 Å, b = 12.181 Å, c = 11.938 Å, β = 130.56 °
Eu ×4 at 0.9851 0.3387 0.5294
Eu ×4 at 0.4624 0.1970 0.5200
Ge ×4 at 0.5128 0.4802 0.3121
Ge ×4 at 0.1571 0.5507 0.1648
Se ×4 at 0.3200 0.4925 0.7857
Se ×4 at 0.9008 0.0916 0.5592
Se ×4 at 0.9370 0.2062 0.2771
Se ×4 at 0.7483 0.5583 0.5443
Se ×4 at 0.4787 0.2862 0.2908
Volume 230.6 Å³ per formula unit, formation energy -11.22 eV per formula unit

### Sr2Eu3Ge10
Space group P-3m1 (No. 164), 15 atoms in the conventional cell
Cell: a = 4.093 Å, c = 25.036 Å
Sr ×2 at 0.0000 0.0000 0.1024
Eu ×2 at 0.0000 0.0000 0.6966
Eu ×1 at 0.0000 0.0000 0.5000
Ge ×2 at 0.3333 0.6667 0.6177
Ge ×2 at 0.3333 0.6667 0.4211
Ge ×2 at 0.3333 0.6667 0.2245
Ge ×2 at 0.3333 0.6667 0.0198
Ge ×2 at 0.3333 0.6667 0.8148
Volume 363.2 Å³ per formula unit, formation energy -8.58 eV per formula unit

* * *

# Crystal structures (±5 kJ/mol per atom)

EuZnGe
Space group Immm (No. 71), 12 atoms in the conventional cell
Cell: a = 4.312 Å, b = 7.565 Å, c = 8.474 Å
Eu ×4 at 0.5000 0.0000 0.7510
Zn ×4 at 0.0000 0.8313 0.5000
Ge ×4 at 0.5000 0.3321 0.5000
Volume 69.1 Å³ per formula unit, formation energy -161 kJ/mol

EuZnGe
Space group Pmma (No. 51), 6 atoms in the conventional cell
Cell: a = 4.218 Å, b = 4.417 Å, c = 7.593 Å
Eu ×2 at 0.2500 0.0000 0.7670
Zn ×2 at 0.2500 0.5000 0.4191
Ge ×2 at 0.2500 0.5000 0.0927
Volume 70.7 Å³ per formula unit, formation energy -141 kJ/mol

EuZnGe
Space group P-6m2 (No. 187), 3 atoms in the conventional cell
Cell: a = 4.267 Å, c = 4.458 Å
Eu ×1 at 0.3333 0.6667 0.5000
Zn ×1 at 0.6667 0.3333 0.0000
Ge ×1 at 0.0000 0.0000 0.0000
Volume 70.3 Å³ per formula unit, formation energy -169 kJ/mol
Same arrangement of atoms: SrPtP, TbZnSi, CeCuSi, NdCuSi